# Crystal structures (computed, from a machine-learned potential, ±0.05 eV/atom)

CeIr2Si2
Space group I4/mmm (No. 139), 10 atoms in the conventional cell
Cell: a = 4.082 Å, c = 10.119 Å
Ce ×2 at 0.0000 0.0000 0.0000
Si ×4 at 0.0000 0.0000 0.6243
Ir ×4 at 0.0000 0.5000 0.7500
Volume 84.3 Å³ per formula unit, formation energy -1.081 eV/atom
Same arrangement of atoms: TbCo2Si2, SrRu2Ge2, DyNi2Ge2, GdNi2Sb2

---

Rb2KGaF6
Space group Fm-3m (No. 225), 40 atoms in the conventional cell
Cell: a = 8.732 Å
K ×4 at 0.0000 0.5000 0.5000
Rb ×8 at 0.2500 0.2500 0.7500
Ga ×4 at 0.5000 0.0000 0.0000
F ×24 at 0.0000 0.5000 0.7842
Volume 166.4 Å³ per formula unit, formation energy -3.092 eV/atom
Same arrangement of atoms: Rb2KFeF6, Cs2TlYF6, Rb2HgAlBr6, Rb2HgScF6

---

Mg14BiCO16
Space group P1 (No. 1), 32 atoms in the conventional cell
Cell: a = 4.079 Å, b = 8.238 Å, c = 11.133 Å, α = 91.21 °, β = 98.58 °, γ = 90.91 °
Mg ×1 at 0.0291 0.0096 0.4938
Mg ×1 at 0.0235 0.4990 0.4838
Mg ×1 at 0.4025 0.7550 0.0971
Mg ×1 at 0.2631 0.1644 0.0615
Mg ×1 at 0.5302 0.7504 0.4901
Mg ×1 at 0.5329 0.2578 0.5087
Mg ×1 at 0.4530 0.0022 0.3062
Mg ×1 at 0.4292 0.4909 0.2621
Mg ×1 at 0.6079 0.0095 0.6845
Mg ×1 at 0.6023 0.5113 0.6780
Mg ×1 at 0.9578 0.7490 0.2997
Mg ×1 at 0.9397 0.2471 0.2938
Mg ×1 at 0.1051 0.7588 0.6785
Mg ×1 at 0.1251 0.2593 0.7262
Bi ×1 at 0.8833 0.4497 0.9671
C ×1 at 0.8567 0.9624 0.0632
O ×1 at 0.9517 0.9996 0.3043
O ×1 at 0.9411 0.4966 0.2908
O ×1 at 0.1076 0.0077 0.6841
O ×1 at 0.1054 0.5112 0.6834
O ×1 at 0.4513 0.7554 0.2802
O ×1 at 0.4139 0.2336 0.2403
O ×1 at 0.6058 0.7601 0.6803
O ×1 at 0.6083 0.2610 0.6900
O ×1 at 0.5390 0.9796 0.0496
O ×1 at 0.3320 0.5275 0.0769
O ×1 at 0.5275 0.0076 0.4903
O ×1 at 0.5242 0.5010 0.4856
O ×1 at 0.9230 0.8081 0.0802
O ×1 at 0.1801 0.2674 0.9075
O ×1 at 0.0282 0.7530 0.4854
O ×1 at 0.0194 0.2544 0.4769
Volume 369.7 Å³ per formula unit, formation energy -2.618 eV/atom

---

HoCuAl
Space group P-62m (No. 189), 9 atoms in the conventional cell
Cell: a = 6.963 Å, c = 3.984 Å
Ho ×3 at 0.4159 0.4159 0.5000
Al ×3 at 0.7632 0.7632 0.0000
Cu ×1 at 0.0000 0.0000 0.5000
Cu ×2 at 0.6667 0.3333 0.0000
Volume 55.8 Å³ per formula unit, formation energy -0.480 eV/atom
Same arrangement of atoms: MgPrPd, MgTmAu, GdAgGe, ScRhGe

---

Na2ZnH8S2O12
Space group P2_1/c (No. 14), 50 atoms in the conventional cell
Cell: a = 5.453 Å, b = 8.179 Å, c = 11.009 Å, β = 99.77 °
Na ×4 at 0.6234 0.9266 0.3634
Zn ×2 at 0.5000 0.5000 0.5000
H ×4 at 0.7350 0.2802 0.0147
H ×4 at 0.8261 0.1973 0.1386
H ×4 at 0.2792 0.8615 0.1576
H ×4 at 0.2674 0.0518 0.1813
S ×4 at 0.1222 0.2120 0.3635
O ×4 at 0.7115 0.9163 0.5791
O ×4 at 0.1781 0.1307 0.9274
O ×4 at 0.8592 0.3292 0.8694
O ×4 at 0.6226 0.0376 0.8352
O ×4 at 0.6756 0.2843 0.5783
O ×4 at 0.1440 0.2287 0.2314
Volume 241.9 Å³ per formula unit, formation energy -1.553 eV/atom

---

Mg2IrCd
Space group P4/mmm (No. 123), 4 atoms in the conventional cell
Cell: a = 4.511 Å, c = 3.278 Å
Mg ×2 at 0.0000 0.5000 0.5000
Cd ×1 at 0.5000 0.5000 0.0000
Ir ×1 at 0.0000 0.0000 0.0000
Volume 66.7 Å³ per formula unit, formation energy -0.156 eV/atom
Same arrangement of atoms: Ti2ReCu, Pd2AgSb, Ta2TcOs, HfTaRu2

---

Ca2Zn3PbSi3O12
Space group P2_1/c (No. 14), 84 atoms in the conventional cell
Cell: a = 8.775 Å, b = 8.255 Å, c = 17.571 Å, β = 119.90 °
Ca ×4 at 0.1642 0.9596 0.4255
Ca ×4 at 0.1717 0.5392 0.4115
Zn ×4 at 0.8327 0.8362 0.2564
Zn ×4 at 0.4846 0.8393 0.4098
Zn ×4 at 0.1767 0.8399 0.0838
Si ×4 at 0.1457 0.7289 0.2347
Si ×4 at 0.5277 0.7297 0.0879
Si ×4 at 0.8208 0.7259 0.4255
Pb ×4 at 0.4953 0.5564 0.2493
O ×4 at 0.7275 0.7302 0.3180
O ×4 at 0.6386 0.2369 0.2053
O ×4 at 0.4043 0.7301 0.1341
O ×4 at 0.0709 0.7513 0.3024
O ×4 at 0.3954 0.7429 0.4829
O ×4 at 0.0312 0.7528 0.4652
O ×4 at 0.6788 0.8680 0.1319
O ×4 at 0.7357 0.8643 0.4588
O ×4 at 0.0730 0.8659 0.1581
O ×4 at 0.9014 0.0521 0.3123
O ×4 at 0.3761 0.0543 0.3936
O ×4 at 0.2203 0.0506 0.0468
Volume 275.8 Å³ per formula unit, formation energy -2.732 eV/atom

---

CoMo4O15
Space group P-1 (No. 2), 20 atoms in the conventional cell
Cell: a = 5.673 Å, b = 7.048 Å, c = 7.444 Å, α = 87.44 °, β = 74.31 °, γ = 85.70 °
Co ×1 at 0.0000 0.0000 0.0000
Mo ×2 at 0.4273 0.3024 0.1819
Mo ×2 at 0.1532 0.3707 0.6214
O ×2 at 0.1997 0.1913 0.1240
O ×2 at 0.6807 0.1479 0.1030
O ×1 at 0.5000 0.5000 0.0000
O ×2 at 0.3767 0.2228 0.4423
O ×2 at 0.1612 0.5054 0.3550
O ×2 at 0.6831 0.4792 0.2922
O ×2 at 0.0698 0.1941 0.7909
O ×2 at 0.9290 0.0664 0.4937
Volume 285.7 Å³ per formula unit, formation energy -1.674 eV/atom